# LNiGe2 in Cmcm (No. 63): L = La, Ce, Pr, Nd, Sm, Eu and Tb (computed, ±0.05 eV/atom)

compound  a (Å)  b (Å)   c (Å)  volume per formula unit (Å³)  L–Ge distance (Å)  energy of formation (eV/atom)
LaNiGe2   4.282  16.817  4.221  76.0                          3.19               -0.847
CeNiGe2   4.224  16.671  4.181  73.6                          3.16               -0.867
PrNiGe2   4.210  16.672  4.170  73.2                          3.15               -0.852
NdNiGe2   4.187  16.658  4.156  72.5                          3.15               -0.844
SmNiGe2   4.145  16.657  4.129  71.3                          3.12               -0.825
EuNiGe2   4.267  16.931  4.141  74.8                          3.17               -0.641
TbNiGe2   4.071  16.701  4.096  69.6                          3.09               -0.792

---

# MPb3 in Pm-3m (No. 221): M = La, Ce, Pr, Eu and Ho (±5 kJ/mol per atom)

compound,a (Å),M–Pb distance (Å),formation energy (kJ/mol)
LaPb3,4.866,3.44,-223
CePb3,4.832,3.42,-214
PrPb3,4.820,3.41,-214
EuPb3,4.870,3.44,-194
HoPb3,4.767,3.37,-157